# Bond lengths by coordination number (computed)

| bond | neighbours | average length, median (Å) | average length, middle 80% (Å) | crystals | example |
| --- | --- | --- | --- | --- | --- |
| Mg–N | 2 | 2.07 | 1.96–2.19 | 6 | Sr2MgCuCN2O2 |
| Mg–N | 3 | 2.09 | 2.04–2.14 | 17 | Mg5NiN4 |
| Mg–N | 4 | 2.12 | 2.07–2.19 | 127 | Li4Ca2MgSi2N6 |
| Mg–N | 5 | 2.22 | 2.17–2.27 | 33 | Mg3Fe2N4 |
| Mg–N | 6 | 2.20 | 2.14–2.30 | 31 | MgMoN2 |